Mg6BiVO8 polymorphs (calculated, from a machine-learned potential, ±10 kJ/mol)

1) P1, 184.6 Å³ per formula unit, energy above the lowest 9.7 kJ/mol; a = 4.096 Å, b = 4.146 Å, c = 10.984 Å, α = 97.8 °, β = 93.0 °, γ = 90.2 °
   Mg: 5 to 6 O at 1.99–2.32 Å
   V: 6 O at 1.92–2.07 Å
   Bi: 2 O at 2.17 Å
   O: 0 to 2 V at 1.92–2.07 Å, 3 to 6 Mg at 1.99–2.32 Å, 0 to 1 Bi at 2.17 Å
2) P1, 187.5 Å³ per formula unit, energy above the lowest 0.0 kJ/mol; a = 4.068 Å, b = 4.068 Å, c = 11.363 Å, α = 87.1 °, β = 86.7 °, γ = 89.6 °
   Mg: 5 to 6 O at 1.99–2.29 Å
   V: 5 O at 1.95–2.13 Å, 1 Bi at 2.79 Å
   Bi: 2 O at 2.29 Å, 1 V at 2.79 Å
   O: 1 to 6 Mg at 1.99–2.29 Å, 0 to 2 V at 1.95–2.13 Å, 0 to 1 Bi at 2.29 Å


Mg6CBi polymorphs (±7 meV/atom)

1) P1, 179.8 Å³ per formula unit, energy above the lowest 0 meV/atom
   Mg: 0 to 2 C at 2.15–2.23 Å, 5 to 9 Mg at 2.87–3.52 Å, 1 to 2 Bi at 2.88–3.37 Å
   Bi: 8 Mg at 2.88–3.37 Å
   C: 6 Mg at 2.15–2.23 Å

2) Pm, 179.5 Å³ per formula unit, energy above the lowest 38 meV/atom
   Mg: 0 to 2 C at 2.12–2.27 Å, 5 to 9 Mg at 2.90–3.44 Å, 0 to 2 Bi at 2.85–3.24 Å
   Bi: 7 to 9 Mg at 2.85–3.24 Å
   C: 5 to 6 Mg at 2.12–2.27 Å


Mg6CSb polymorphs (±5 kJ/mol)

a) Pm, 173.7 Å³ per formula unit, relative energy 50.8 kJ/mol; a = 6.311 Å, b = 4.322 Å, c = 6.711 Å, β = 108.4 °
   Mg (0.793, 0.500, 0.051): 1 C at 2.20 Å, 2 Sb at 2.98 Å, 7 Mg at 3.00–3.38 Å
   Mg (0.299, 0.500, 0.196): 1 C at 2.21 Å, 2 Sb at 2.90 Å, 8 Mg at 3.03–3.50 Å
   Mg (0.309, 0.500, 0.720): 1 C at 2.28 Å, 9 Mg at 2.99–3.50 Å
   Mg (0.755, 0.500, 0.593): 1 C at 2.20 Å, 6 Mg at 3.00–3.33 Å, 2 Sb at 3.01 Å
   Mg (0.073, 0.000, 0.880): 2 C at 2.17 Å, 10 Mg at 3.01–3.50 Å
   Mg (0.109, 0.000, 0.411): 1 Sb at 2.92 Å, 8 Mg at 2.99–3.50 Å
   Sb (0.621, 0.000, 0.265): 7 Mg at 2.90–3.01 Å
   C (0.042, 0.500, 0.883): 6 Mg at 2.17–2.28 Å
b) Imm2, 170.9 Å³ per formula unit, relative energy 0.0 kJ/mol; a = 4.401 Å, b = 6.997 Å, c = 11.100 Å
   Mg (0.500, 0.216, 0.043): 1 C at 2.24 Å, 1 Sb at 2.93 Å, 8 Mg at 2.98–3.25 Å
   Mg (0.000, 0.271, 0.830): 1 C at 2.22 Å, 2 Sb at 2.91 Å, 7 Mg at 3.06–3.25 Å
   Mg (0.000, 0.000, 0.181): 2 C at 2.20 Å, 8 Mg at 3.08–3.19 Å
   Mg (0.500, 0.000, 0.565): 1 Sb at 2.79 Å, 6 Mg at 2.98–3.06 Å
   Sb (0.500, 0.000, 0.817): 7 Mg at 2.79–2.93 Å
   C (0.500, 0.000, 0.192): 6 Mg at 2.20–2.24 Å


Mg6CdAl polymorphs

A) Amm2, 170.6 Å³ per formula unit, relative energy 2.4 kJ/mol
   Mg: 8 Mg at 3.08–3.17 Å, 2 Cd at 3.08 Å, 2 Al at 3.09–3.13 Å
   Mg: 10 Mg at 3.09–3.13 Å, 2 Al at 3.10 Å
   Mg: 8 Mg at 3.06–3.17 Å, 2 Al at 3.07 Å, 2 Cd at 3.11 Å
   Mg: 10 Mg at 3.09–3.13 Å, 2 Cd at 3.10 Å
   Al: 10 Mg at 3.07–3.13 Å, 2 Cd at 3.20 Å
   Cd: 10 Mg at 3.08–3.11 Å, 2 Al at 3.20 Å
B) Amm2, 170.2 Å³ per formula unit, relative energy 0.0 kJ/mol
   Mg: 2 Al at 3.08–3.12 Å, 2 Cd at 3.09–3.11 Å, 8 Mg at 3.10–3.19 Å
   Mg: 8 Mg at 3.06–3.21 Å, 2 Al at 3.09 Å, 2 Cd at 3.10 Å
   Mg: 10 Mg at 3.06–3.18 Å, 2 Al at 3.07 Å
   Mg: 2 Cd at 3.08 Å, 10 Mg at 3.08–3.18 Å
   Al: 10 Mg at 3.07–3.12 Å, 2 Cd at 3.18 Å
   Cd: 10 Mg at 3.08–3.11 Å, 2 Al at 3.18 Å